Lowest-energy products of mixtures of solids, 0 K (computed, from a machine-learned potential)

ZrF4 + Xe: no products of lower energy found
2 BCl3 + 3 Cd -> 2 B + 3 CdCl2   -294 ± 20 kJ/mol
PbSe + Bi2Se3: no products of lower energy found
EuF2 + Bi: no products of lower energy found
6 AuF3 + 3 Hg2F2 -> 2 Au + 4 HgF2 + 2 HgAu2F8   -610 ± 70 kJ/mol
La2Te3 + Ir: no products of lower energy found
IrF3 + 3 Rb -> Ir + 3 RbF   -1129 ± 13 kJ/mol
TcBr4 + LuBr3: no products of lower energy found

---

ZrF4 + 2 Be → Zr + 2 BeF2
Formation energies (eV): ZrF4 -19.89; Be 0.00; Zr 0.00; BeF2 -10.73.
ΔE = 1×(0.00) + 2×(-10.73) − 1×(-19.89) − 2×(0.00) = -1.57 ± 0.14 eV

ReCl4 + Th → Re + ThCl4
Formation energies (eV): ReCl4 -3.54; Th 0.00; Re 0.00; ThCl4 -12.45.
ΔE = 1×(0.00) + 1×(-12.45) − 1×(-3.54) − 1×(0.00) = -8.91 ± 0.12 eV

K2S + Fe: no products of lower energy found

TcO2 + 2 Sr → Tc + 2 SrO
Formation energies (eV): TcO2 -4.65; Sr 0.00; Tc 0.00; SrO -6.15.
ΔE = 1×(0.00) + 2×(-6.15) − 1×(-4.65) − 2×(0.00) = -7.65 ± 0.1 eV

---

Reaction energies between solids at 0 K

3 ZrF4 + NdF3 → NdZr3F15   28 ± 13 kJ/mol
Ga2Se3 + 3 Na2Se → 2 Na3GaSe3   -103 ± 40 kJ/mol
Tl2S + ZrS2 → Tl2ZrS3   -43 ± 13 kJ/mol
5 Sb2O3 + 3 Dy2O3 → 2 Dy3Sb5O12   -387 ± 60 kJ/mol
Re2O7 + 3 Cs2O → 2 Cs3ReO5   -1065 ± 30 kJ/mol
4 MnS + FeS → Mn4FeS5   11 ± 20 kJ/mol
XeF6 + SbF5 → XeSbF11   -88 ± 9 kJ/mol
MnTe + Rb2Te → Rb2MnTe2   -71 ± 14 kJ/mol

---

ZrF4 + KF = KZrF5   −0.79 ± 0.05 eV
FeCl3 + SeCl4 = FeSeCl7   0.00 ± 0.3 eV
FeCl3 + TeCl4 = FeTeCl7   0.04 ± 0.3 eV
RbF + 3 SmF3 = RbSm3F10   −0.32 ± 0.1 eV
4 EuO + CaO = CaEu4O5   0.24 ± 0.17 eV
3 B2O3 + Na2O = 2 NaB3O5   −3.72 ± 0.3 eV
NaCl + LuCl3 = NaLuCl4   −0.50 ± 0.04 eV
CdSe + Sc2Se3 = CdSc2Se4   −0.04 ± 0.2 eV
TiO2 + 2 SiO2 = TiSi2O6   0.30 ± 0.15 eV
3 Y2O3 + TeO3 = Y6TeO12   −2.98 ± 0.6 eV

---

Lowest-energy products of mixtures of solids, 0 K

3 ZrF4 + 4 Nd -> 3 Zr + 4 NdF3   -249 ± 9 kcal/mol
Rh2O3 + K2O: no products of lower energy found
HgI2 + AsI3: no products of lower energy found
2 TbCl3 + CsCl -> CsTb2Cl7   -14 ± 1.7 kcal/mol
CrF3 + Eu -> Cr + EuF3   -110 ± 2 kcal/mol
HoI3 + Sc: no products of lower energy found

---

ZrF4 + Hg: no products of lower energy found

TmBr3 + LaBr3: no products of lower energy found

NaI + YI3: no products of lower energy found